Relaxed crystal structures (computed, ±1.2 kcal/mol per atom)

### Co3Ti7N10
Space group Imm2 (No. 44), 40 atoms in the conventional cell
Cell: a = 5.316 Å, b = 14.070 Å, c = 4.938 Å
Ti ×4 at 0.0000 0.5987 0.4934; neighbours 6 N at 2.09–2.11 Å, 1 Co at 2.63 Å, 5 Ti at 2.66–2.86 Å
Ti ×4 at 0.0000 0.6997 0.9968; neighbours 6 N at 2.10–2.12 Å, 2 Co at 2.66 Å, 3 Ti at 2.81–2.86 Å
Ti ×4 at 0.0000 0.8990 0.0075; neighbours 6 N at 2.06–2.10 Å, 6 Ti at 2.66–2.87 Å
Ti ×2 at 0.5000 0.5000 0.0022; neighbours 6 N at 2.12–2.14 Å, 2 Co at 2.67 Å, 4 Ti at 2.83–2.87 Å
Co ×2 at 0.0000 0.5000 0.9464; neighbours 6 N at 1.99–2.43 Å, 4 Ti at 2.63–2.67 Å
Co ×4 at 0.0000 0.7979 0.5005; neighbours 6 N at 2.09–2.16 Å, 2 Ti at 2.66 Å
N ×8 at 0.2511 0.8011 0.8330; neighbours 4 Ti at 2.09–2.12 Å, 2 Co at 2.09–2.12 Å
N ×8 at 0.2549 0.9017 0.3295; neighbours 2 Co at 1.99–2.16 Å, 4 Ti at 2.09–2.12 Å
N ×4 at 0.2394 0.0000 0.8503; neighbours 5 Ti at 2.06–2.14 Å, 1 Co at 2.43 Å
Volume 184.7 Å³ per formula unit, formation energy -462 kcal/mol

---

### Co4VN4
Space group P-1 (No. 2), 18 atoms in the conventional cell
Cell: a = 4.904 Å, b = 4.958 Å, c = 7.447 Å, α = 74.02 °, β = 82.45 °, γ = 69.62 °
V ×2 at 0.7168 0.8632 0.7719; neighbours 4 N at 1.86–1.90 Å, 3 Co at 2.59–2.69 Å
Co ×2 at 0.7564 0.6064 0.2110; neighbours 4 N at 1.83–2.01 Å
Co ×2 at 0.7495 0.2672 0.9610; neighbours 4 N at 1.88–2.01 Å
Co ×2 at 0.7433 0.4585 0.5990; neighbours 5 N at 1.97–2.07 Å, 1 V at 2.63 Å
Co ×2 at 0.2481 0.9635 0.6036; neighbours 5 N at 1.97–2.06 Å, 2 V at 2.59–2.69 Å
N ×2 at 0.9922 0.7172 0.5916; neighbours 1 V at 1.88 Å, 5 Co at 1.97–2.06 Å
N ×2 at 0.8489 0.8532 0.9981; neighbours 3 Co at 1.83–1.89 Å, 1 V at 1.86 Å
N ×2 at 0.4749 0.6296 0.8072; neighbours 1 V at 1.88 Å, 5 Co at 1.93–2.07 Å
N ×2 at 0.5068 0.7922 0.4003; neighbours 1 V at 1.90 Å, 5 Co at 1.95–2.03 Å
Volume 81.5 Å³ per formula unit, formation energy 4 kcal/mol